Relaxed crystal structures (calculated, ±0.03 eV per atom)

Li3V3B2O10
Space group P1 (No. 1), 36 atoms in the conventional cell
Cell: a = 2.957 Å, b = 9.236 Å, c = 11.807 Å, α = 89.85 °, β = 89.81 °, γ = 89.11 °
Li ×1; neighbours 6 O at 2.03–2.24 Å
Li ×1; neighbours 6 O at 1.99–2.13 Å
Li ×1; neighbours 6 O at 2.04–2.14 Å
Li ×1; neighbours 6 O at 1.85–2.12 Å
Li ×1; neighbours 6 O at 1.92–2.42 Å
Li ×1; neighbours 6 O at 1.94–2.16 Å
V ×1; neighbours 6 O at 1.94–2.04 Å, 2 V at 2.75–2.84 Å
V ×1; neighbours 6 O at 1.66–2.33 Å
V ×1; neighbours 6 O at 1.94–2.09 Å, 1 V at 2.75 Å
V ×1; neighbours 6 O at 1.89–2.09 Å
V ×1; neighbours 6 O at 1.70–2.20 Å, 1 V at 2.84 Å
V ×1; neighbours 6 O at 1.73–2.14 Å
B ×1; neighbours 3 O at 1.35–1.41 Å
B ×1; neighbours 3 O at 1.36–1.40 Å
B ×1; neighbours 3 O at 1.35–1.43 Å
B ×1; neighbours 3 O at 1.33–1.41 Å
O ×1; neighbours 2 V at 1.67–2.19 Å, 2 Li at 1.99–2.04 Å
O ×1; neighbours 4 V at 2.00–2.09 Å, 1 Li at 2.06 Å
O ×1; neighbours 1 B at 1.36 Å, 1 V at 1.94 Å, 2 Li at 2.11–2.13 Å
O ×1; neighbours 1 B at 1.35 Å, 1 V at 2.02 Å, 2 Li at 2.08–2.10 Å
O ×1; neighbours 1 B at 1.38 Å, 1 V at 1.94 Å, 2 Li at 2.16–2.24 Å
O ×1; neighbours 1 B at 1.37 Å, 1 V at 1.99 Å, 2 Li at 2.07–2.09 Å
O ×1; neighbours 1 B at 1.40 Å, 1 V at 1.86 Å, 2 Li at 2.29–2.42 Å
O ×1; neighbours 1 B at 1.41 Å, 2 V at 2.02–2.04 Å, 1 Li at 2.10 Å
O ×1; neighbours 2 V at 1.66–2.33 Å, 3 Li at 2.11 Å
O ×1; neighbours 3 V at 1.89–2.00 Å, 1 Li at 2.04 Å
O ×1; neighbours 2 V at 1.70–2.00 Å, 2 Li at 1.95–2.08 Å
O ×1; neighbours 3 V at 1.96–2.06 Å, 2 Li at 2.04–2.11 Å
O ×1; neighbours 1 B at 1.33 Å, 3 Li at 1.85–1.93 Å
O ×1; neighbours 1 B at 1.43 Å, 3 V at 2.08–2.14 Å
O ×1; neighbours 1 B at 1.35 Å, 1 V at 1.98 Å, 2 Li at 2.13 Å
O ×1; neighbours 1 B at 1.41 Å, 1 V at 1.91 Å, 2 Li at 2.03–2.08 Å
O ×1; neighbours 1 B at 1.39 Å, 1 V at 1.94 Å, 2 Li at 2.05 Å
O ×1; neighbours 1 B at 1.35 Å, 1 V at 1.97 Å, 2 Li at 2.14–2.16 Å
O ×1; neighbours 4 V at 1.97–2.20 Å, 1 Li at 2.06 Å
O ×1; neighbours 2 V at 1.73–2.01 Å, 2 Li at 1.94–2.04 Å
Volume 161.2 Å³ per formula unit, formation energy -45.81 eV per formula unit

Cs2Hg3Sn2S8
Space group P-1 (No. 2), 15 atoms in the conventional cell
Cell: a = 6.758 Å, b = 7.848 Å, c = 9.073 Å, α = 107.74 °, β = 93.07 °, γ = 109.07 °
Cs ×2; neighbours 11 S at 3.54–4.43 Å
Sn ×2; neighbours 4 S at 2.38–2.42 Å
Hg ×2; neighbours 4 S at 2.43–3.08 Å
Hg ×1; neighbours 4 S at 2.34–3.25 Å
S ×2; neighbours 1 Sn at 2.39 Å, 2 Hg at 2.43–3.25 Å, 3 Cs at 3.58–4.43 Å
S ×2; neighbours 1 Sn at 2.38 Å, 1 Hg at 2.48 Å, 3 Cs at 3.57–3.86 Å
S ×2; neighbours 1 Hg at 2.34 Å, 1 Sn at 2.42 Å, 3 Cs at 3.81–4.15 Å
S ×2; neighbours 1 Sn at 2.39 Å, 2 Hg at 2.55–3.08 Å, 2 Cs at 3.54–3.66 Å
Volume 426.8 Å³ per formula unit, formation energy -10.19 eV per formula unit

Mn21O40
Space group C2 (No. 5), 122 atoms in the conventional cell
Cell: a = 8.049 Å, b = 8.122 Å, c = 20.545 Å, β = 101.04 °
Mn ×4; neighbours 6 O at 1.90–1.92 Å
Mn ×4; neighbours 6 O at 1.89–1.92 Å
Mn ×4; neighbours 6 O at 1.90 Å
Mn ×4; neighbours 6 O at 1.89–2.06 Å, 1 Mn at 2.77 Å
Mn ×4; neighbours 6 O at 1.90 Å
Mn ×4; neighbours 6 O at 1.86–1.94 Å, 1 Mn at 2.77 Å
Mn ×4; neighbours 6 O at 1.88–1.94 Å
Mn ×4; neighbours 6 O at 1.87–1.95 Å
Mn ×4; neighbours 6 O at 1.89–1.91 Å
Mn ×4; neighbours 6 O at 1.89–1.93 Å
Mn ×2; neighbours 4 O at 1.97 Å
O ×4; neighbours 3 Mn at 1.89–1.91 Å
O ×4; neighbours 3 Mn at 1.90 Å
O ×4; neighbours 3 Mn at 1.90–1.91 Å
O ×4; neighbours 3 Mn at 1.91 Å
O ×4; neighbours 3 Mn at 1.90 Å
O ×4; neighbours 3 Mn at 1.90–1.95 Å
O ×4; neighbours 3 Mn at 1.90 Å
O ×4; neighbours 3 Mn at 1.86–1.99 Å
O ×4; neighbours 3 Mn at 1.90 Å
O ×4; neighbours 3 Mn at 1.87–1.93 Å
O ×4; neighbours 3 Mn at 1.91–1.93 Å
O ×4; neighbours 3 Mn at 1.86–2.04 Å
O ×4; neighbours 3 Mn at 1.88–1.92 Å
O ×4; neighbours 4 Mn at 1.94–1.98 Å
O ×4; neighbours 3 Mn at 1.89–1.91 Å
O ×4; neighbours 3 Mn at 1.91 Å
O ×4; neighbours 3 Mn at 1.90 Å
O ×4; neighbours 3 Mn at 1.89–1.92 Å
O ×4; neighbours 4 Mn at 1.93–2.06 Å
O ×4; neighbours 3 Mn at 1.90 Å
Volume 659.1 Å³ per formula unit, formation energy -109.14 eV per formula unit